Relaxed crystal structures (calculated, from a machine-learned potential, ±0.03 eV per atom)

Pb2V3O9
Space group P-1 (No. 2), 56 atoms in the conventional cell
Cell: a = 7.373 Å, b = 8.943 Å, c = 12.337 Å, α = 70.15 °, β = 87.45 °, γ = 78.36 °
V ×2 at 0.3046 0.3669 0.9543; neighbours 4 O at 1.69–1.73 Å
V ×2 at 0.1964 0.1335 0.5457; neighbours 4 O at 1.69–1.74 Å
V ×2 at 0.9160 0.0169 0.8225; neighbours 4 O at 1.66–1.78 Å
V ×2 at 0.2824 0.7585 0.7523; neighbours 6 O at 1.64–2.22 Å
V ×2 at 0.5879 0.4850 0.6765; neighbours 4 O at 1.67–1.78 Å
V ×2 at 0.2124 0.2576 0.2524; neighbours 6 O at 1.64–2.23 Å
Pb ×2 at 0.4186 0.0667 0.8398; neighbours 9 O at 2.38–3.02 Å
Pb ×2 at 0.0959 0.4313 0.6592; neighbours 9 O at 2.37–3.00 Å
Pb ×2 at 0.8291 0.2872 0.9553; neighbours 7 O at 2.37–2.96 Å
Pb ×2 at 0.6765 0.2124 0.5447; neighbours 7 O at 2.35–2.96 Å
O ×2 at 0.1991 0.3122 0.8549; neighbours 1 V at 1.73 Å, 3 Pb at 2.37–2.96 Å
O ×2 at 0.5193 0.2497 0.9773; neighbours 1 V at 1.69 Å, 3 Pb at 2.37–2.93 Å
O ×2 at 0.3024 0.5732 0.8985; neighbours 2 V at 1.73–1.98 Å, 1 Pb at 2.58 Å
O ×2 at 0.3072 0.1849 0.6449; neighbours 1 V at 1.73 Å, 3 Pb at 2.38–2.96 Å
O ×2 at 0.0114 0.6985 0.7297; neighbours 2 V at 1.64–2.22 Å, 1 Pb at 2.76 Å
O ×2 at 0.1396 0.8901 0.8399; neighbours 2 V at 1.78–1.98 Å, 2 Pb at 2.48–2.83 Å
O ×2 at 0.5606 0.2938 0.7367; neighbours 1 V at 1.67 Å, 2 Pb at 2.41–2.76 Å
O ×2 at 0.3053 0.1722 0.4164; neighbours 2 V at 1.71–2.00 Å
O ×2 at 0.3642 0.6117 0.6610; neighbours 2 V at 1.78–1.99 Å, 2 Pb at 2.48–2.80 Å
O ×2 at 0.8099 0.6713 0.9183; neighbours 2 V at 1.71–1.99 Å
O ×2 at 0.9411 0.2081 0.7609; neighbours 1 V at 1.66 Å, 2 Pb at 2.44–2.77 Å
O ×2 at 0.2361 0.0286 0.2625; neighbours 2 V at 1.76–1.98 Å, 2 Pb at 2.61–2.89 Å
O ×2 at 0.0166 0.7464 0.4762; neighbours 1 V at 1.69 Å, 3 Pb at 2.35–2.92 Å
O ×2 at 0.4826 0.8047 0.7657; neighbours 2 V at 1.64–2.23 Å, 1 Pb at 2.74 Å
O ×2 at 0.7363 0.5280 0.7642; neighbours 2 V at 1.75–1.97 Å, 2 Pb at 2.60–3.00 Å
O ×2 at 0.3200 0.5008 0.4528; neighbours 1 V at 1.68 Å, 2 Pb at 2.58–2.93 Å
O ×2 at 0.1935 0.9278 0.6014; neighbours 2 V at 1.74–2.00 Å, 1 Pb at 2.58 Å
O ×2 at 0.8213 0.0045 0.9508; neighbours 1 V at 1.68 Å, 2 Pb at 2.56–3.02 Å
Volume 187.3 Å³ per formula unit, formation energy -29.80 eV per formula unit

PbV6O15
Space group Cm (No. 8), 44 atoms in the conventional cell
Cell: a = 15.305 Å, b = 3.663 Å, c = 10.011 Å, β = 108.91 °
V ×2 at 0.6644 0.0000 0.9049; neighbours 6 O at 1.65–2.26 Å
V ×2 at 0.8350 0.5000 0.1004; neighbours 6 O at 1.58–2.36 Å
V ×2 at 0.8876 0.0000 0.8915; neighbours 6 O at 1.66–2.27 Å
V ×2 at 0.6251 0.5000 0.1255; neighbours 6 O at 1.59–2.29 Å
V ×2 at 0.7136 0.0000 0.5907; neighbours 6 O at 1.62–2.61 Å
V ×2 at 0.7858 0.5000 0.4150; neighbours 6 O at 1.66–2.60 Å
Pb ×2 at 0.5003 0.5000 0.6028; neighbours 7 O at 2.38–2.68 Å
O ×2 at 0.5611 0.0000 0.7843; neighbours 1 V at 1.65 Å, 2 Pb at 2.54 Å
O ×2 at 0.9346 0.5000 0.2142; neighbours 1 V at 1.58 Å
O ×2 at 0.8911 0.0000 0.7270; neighbours 2 V at 1.66–2.61 Å, 1 Pb at 2.38 Å
O ×2 at 0.6102 0.5000 0.2756; neighbours 2 V at 1.59–2.60 Å
O ×2 at 0.7562 0.0000 0.4255; neighbours 3 V at 1.90–1.96 Å
O ×2 at 0.7416 0.5000 0.5752; neighbours 3 V at 1.90–1.93 Å
O ×2 at 0.9981 0.0000 0.9946; neighbours 2 V at 1.67–1.96 Å
O ×2 at 0.8638 0.5000 0.9214; neighbours 3 V at 1.91–1.98 Å
O ×2 at 0.6321 0.0000 0.0793; neighbours 3 V at 1.90–1.96 Å
O ×2 at 0.7333 0.0000 0.7730; neighbours 3 V at 1.75–2.27 Å
O ×2 at 0.7620 0.5000 0.2148; neighbours 3 V at 1.84–1.99 Å
O ×2 at 0.6830 0.5000 0.9411; neighbours 4 V at 1.87–2.36 Å
O ×2 at 0.8135 0.0000 0.0438; neighbours 4 V at 1.91–2.26 Å
O ×2 at 0.6022 0.0000 0.5260; neighbours 1 V at 1.62 Å, 2 Pb at 2.68 Å
O ×2 at 0.9001 0.5000 0.4796; neighbours 1 V at 1.66 Å, 2 Pb at 2.45 Å
Volume 265.5 Å³ per formula unit, formation energy -50.64 eV per formula unit

Pb2V5O12
Space group P2/c (No. 13), 38 atoms in the conventional cell
Cell: a = 8.384 Å, b = 4.973 Å, c = 11.905 Å, β = 98.52 °
V ×4 at 0.1499 0.1270 0.9714; neighbours 5 O at 1.61–1.98 Å
V ×4 at 0.4342 0.8841 0.8850; neighbours 5 O at 1.63–1.98 Å
V ×2 at 0.0000 0.8802 0.7500; neighbours 5 O at 1.62–1.98 Å
Pb ×4 at 0.2801 0.6657 0.1783; neighbours 8 O at 2.40–2.84 Å
O ×2 at 0.0000 0.5554 0.7500; neighbours 1 V at 1.62 Å, 2 Pb at 2.84 Å
O ×2 at 0.5000 0.9563 0.2500; neighbours 2 V at 1.94 Å, 2 Pb at 2.40 Å
O ×4 at 0.0635 0.9882 0.1062; neighbours 3 V at 1.97 Å, 1 Pb at 2.48 Å
O ×4 at 0.5506 0.4397 0.1294; neighbours 1 V at 1.63 Å, 2 Pb at 2.67–2.75 Å
O ×4 at 0.2128 0.9937 0.3271; neighbours 3 V at 1.96–1.98 Å, 1 Pb at 2.53 Å
O ×4 at 0.1634 0.5502 0.4808; neighbours 1 V at 1.61 Å, 1 Pb at 2.64 Å
O ×4 at 0.3625 0.0253 0.5313; neighbours 3 V at 1.97 Å, 1 Pb at 2.50 Å
Volume 245.5 Å³ per formula unit, formation energy -43.17 eV per formula unit

PbVO2
Space group C2 (No. 5), 32 atoms in the conventional cell
Cell: a = 11.119 Å, b = 6.904 Å, c = 6.469 Å, β = 122.13 °
V ×2 at 0.5000 0.4051 0.5000; neighbours 6 O at 2.10–2.28 Å
V ×4 at 0.2643 0.1121 0.0271; neighbours 6 O at 2.07–2.31 Å
V ×2 at 0.5000 0.3724 0.0000; neighbours 6 O at 1.99–2.09 Å
Pb ×2 at 0.0000 0.3572 0.0000; neighbours 6 O at 2.37–2.93 Å
Pb ×4 at 0.2414 0.6318 0.4856; neighbours 6 O at 2.36–2.91 Å
Pb ×2 at 0.0000 0.3713 0.5000; neighbours 6 O at 2.69–2.82 Å
O ×4 at 0.7281 0.3773 0.7688; neighbours 3 V at 2.19–2.23 Å, 3 Pb at 2.55–2.57 Å
O ×4 at 0.0451 0.0837 0.8305; neighbours 3 V at 2.04–2.28 Å, 3 Pb at 2.37–2.91 Å
O ×4 at 0.2805 0.3341 0.8268; neighbours 3 V at 2.08–2.31 Å, 3 Pb at 2.36–2.87 Å
O ×4 at 0.9963 0.7080 0.2502; neighbours 3 V at 1.99–2.28 Å, 3 Pb at 2.37–2.93 Å
Volume 52.6 Å³ per formula unit, formation energy -5.64 eV per formula unit

* * *

ZnPbVO5
Space group P2_1 (No. 4), 32 atoms in the conventional cell
Cell: a = 6.008 Å, b = 8.415 Å, c = 8.972 Å, β = 90.22 °
V ×2 at 0.0004 0.9457 0.5539; neighbours 4 O at 1.68–1.80 Å
V ×2 at 0.4545 0.0491 0.0204; neighbours 4 O at 1.68–1.80 Å
Zn ×2 at 0.2592 0.2692 0.7281; neighbours 5 O at 1.89–2.25 Å
Zn ×2 at 0.2474 0.7493 0.2449; neighbours 6 O at 1.92–2.35 Å
Pb ×2 at 0.5024 0.1395 0.4226; neighbours 5 O at 2.13–3.08 Å
Pb ×2 at 0.9314 0.8670 0.9211; neighbours 5 O at 2.01–2.20 Å
O ×2 at 0.0003 0.1294 0.6260; neighbours 1 V at 1.68 Å, 2 Zn at 2.14 Å
O ×2 at 0.4782 0.9223 0.1636; neighbours 1 V at 1.68 Å, 2 Zn at 2.14–2.25 Å, 1 Pb at 2.96 Å
O ×2 at 0.9856 0.8020 0.7028; neighbours 1 V at 1.80 Å, 1 Pb at 2.06 Å
O ×2 at 0.3785 0.2293 0.0920; neighbours 1 V at 1.71 Å, 1 Pb at 2.20 Å
O ×2 at 0.7655 0.9295 0.4443; neighbours 1 V at 1.72 Å, 1 Zn at 2.06 Å, 1 Pb at 2.38 Å
O ×2 at 0.7238 0.0713 0.9357; neighbours 1 V at 1.80 Å, 1 Pb at 2.13 Å, 1 Zn at 2.21 Å
O ×2 at 0.2321 0.9220 0.4497; neighbours 1 V at 1.69 Å, 1 Zn at 2.35 Å, 2 Pb at 2.46–3.08 Å
O ×2 at 0.2446 0.9942 0.9035; neighbours 1 V at 1.70 Å, 1 Pb at 2.17 Å
O ×2 at 0.5033 0.1486 0.6596; neighbours 2 Zn at 1.89–1.92 Å, 1 Pb at 2.13 Å
O ×2 at 0.9791 0.8318 0.1408; neighbours 2 Zn at 1.93–1.99 Å, 1 Pb at 2.01 Å
Volume 113.4 Å³ per formula unit, formation energy -14.17 eV per formula unit

ZnPbV2O7
Space group P2_1/c (No. 14), 88 atoms in the conventional cell
Cell: a = 6.873 Å, b = 14.802 Å, c = 11.313 Å, β = 99.53 °
V ×4 at 0.4788 0.7035 0.1987; neighbours 5 O at 1.68–2.20 Å, 1 V at 2.85 Å
V ×4 at 0.4099 0.9861 0.6795; neighbours 5 O at 1.67–1.98 Å, 1 V at 2.85 Å
V ×4 at 0.1327 0.3620 0.0184; neighbours 4 O at 1.68–1.74 Å
V ×4 at 0.1504 0.6373 0.5218; neighbours 4 O at 1.67–1.75 Å
Zn ×4 at 0.9881 0.7537 0.7522; neighbours 6 O at 2.04–2.19 Å
Zn ×4 at 0.6509 0.3278 0.0781; neighbours 6 O at 1.97–2.30 Å
Pb ×4 at 0.9212 0.5148 0.2597; neighbours 7 O at 2.36–2.80 Å
Pb ×4 at 0.3439 0.3713 0.4758; neighbours 8 O at 2.45–3.08 Å
O ×4 at 0.5742 0.6047 0.2791; neighbours 2 V at 1.79–1.98 Å, 2 Pb at 2.76 Å
O ×4 at 0.6772 0.7892 0.4550; neighbours 1 V at 1.68 Å, 1 Zn at 2.30 Å, 1 Pb at 2.51 Å
O ×4 at 0.9957 0.6518 0.6256; neighbours 1 V at 1.72 Å, 1 Zn at 2.09 Å, 2 Pb at 2.45–2.80 Å
O ×4 at 0.2413 0.5332 0.5444; neighbours 1 V at 1.67 Å, 2 Pb at 2.65–2.73 Å
O ×4 at 0.9984 0.3575 0.6175; neighbours 1 V at 1.73 Å, 1 Zn at 2.12 Å, 2 Pb at 2.36–3.08 Å
O ×4 at 0.9651 0.8581 0.6321; neighbours 1 V at 1.72 Å, 1 Zn at 2.05 Å, 1 Pb at 2.42 Å
O ×4 at 0.4119 0.5612 0.8281; neighbours 1 V at 1.67 Å, 1 Zn at 2.04 Å, 1 Pb at 2.60 Å
O ×4 at 0.6542 0.2148 0.9567; neighbours 2 V at 1.75–2.20 Å, 1 Zn at 2.17 Å, 1 Pb at 2.52 Å
O ×4 at 0.7773 0.9698 0.4504; neighbours 2 V at 1.73–1.90 Å
O ×4 at 0.6794 0.7688 0.2039; neighbours 1 V at 1.68 Å, 1 Zn at 2.13 Å, 1 Pb at 2.52 Å
O ×4 at 0.3105 0.7550 0.7787; neighbours 1 V at 1.70 Å, 2 Zn at 2.01–2.19 Å
O ×4 at 0.9594 0.1632 0.6096; neighbours 1 V at 1.74 Å, 2 Zn at 2.04–2.09 Å
O ×4 at 0.7164 0.9870 0.2115; neighbours 1 V at 1.67 Å, 2 Pb at 2.49–2.70 Å
O ×4 at 0.6112 0.3808 0.9162; neighbours 2 V at 1.83–1.89 Å, 1 Zn at 1.97 Å
Volume 141.9 Å³ per formula unit, formation energy -23.13 eV per formula unit